Crystal structures of Hf2MnOs (calculated, from a machine-learned potential, ±0.6 kcal/mol)

a) Fm-3m, 65.8 Å³ per formula unit, relative energy 0.3 kcal/mol; a = 6.409 Å
   Hf (0.750, 0.250, 0.750): 4 Os at 2.77 Å, 4 Mn at 2.77 Å, 6 Hf at 3.20 Å
   Mn (0.500, 0.500, 0.500): 8 Hf at 2.77 Å, 6 Os at 3.20 Å
   Os (0.500, 0.000, 0.500): 8 Hf at 2.77 Å, 6 Mn at 3.20 Å

b) P4/mmm, 65.9 Å³ per formula unit, relative energy 0.0 kcal/mol; a = 4.545 Å, c = 3.192 Å
   Hf (0.500, 0.000, 0.500): 4 Os at 2.78 Å, 4 Mn at 2.78 Å, 6 Hf at 3.19–3.21 Å
   Mn (0.000, 0.000, 0.000): 8 Hf at 2.78 Å, 2 Mn at 3.19 Å, 4 Os at 3.21 Å
   Os (0.500, 0.500, 0.000): 8 Hf at 2.78 Å, 2 Os at 3.19 Å, 4 Mn at 3.21 Å

Crystal structures of Hf2MoPt (±7 meV/atom)

a) P4/mmm, 70.6 Å³ per formula unit, relative energy 0 meV/atom
   Hf: 4 Pt at 2.84 Å, 4 Mo at 2.84 Å, 6 Hf at 3.24–3.37 Å
   Mo: 8 Hf at 2.84 Å, 4 Pt at 3.24 Å, 2 Mo at 3.37 Å
   Pt: 8 Hf at 2.84 Å, 4 Mo at 3.24 Å, 2 Pt at 3.37 Å
b) Fm-3m, 70.2 Å³ per formula unit, relative energy 0 meV/atom
   Hf: 4 Mo at 2.84 Å, 4 Pt at 2.84 Å, 6 Hf at 3.27 Å
   Mo: 8 Hf at 2.84 Å, 6 Pt at 3.27 Å
   Pt: 8 Hf at 2.84 Å, 6 Mo at 3.27 Å